# Crystal structures (calculated, ±0.05 eV/atom)

NdAgAs2
Space group Pnma (No. 62), 16 atoms in the conventional cell
Cell: a = 20.853 Å, b = 3.994 Å, c = 4.036 Å
Nd ×4 at 0.1155 0.2500 0.7257; neighbours 8 As at 2.99–3.17 Å, 4 Ag at 3.44–3.46 Å, 4 Nd at 3.99–4.04 Å
Ag ×4 at 0.2498 0.7500 0.7256; neighbours 4 As at 2.74 Å, 4 Ag at 2.84 Å, 4 Nd at 3.44–3.46 Å
As ×4 at 0.1601 0.7500 0.2256; neighbours 4 Ag at 2.74 Å, 4 Nd at 2.99 Å
As ×4 at 0.0016 0.2500 0.2044; neighbours 2 As at 2.59 Å, 4 Nd at 3.06–3.17 Å
Volume 84.0 Å³ per formula unit, formation energy -0.925 eV/atom

NdAgAs2
Space group P2_1/m (No. 11), 8 atoms in the conventional cell
Cell: a = 4.036 Å, b = 3.994 Å, c = 10.430 Å, β = 91.08 °
Nd ×2 at 0.2632 0.7500 0.7691; neighbours 8 As at 2.99–3.17 Å, 4 Ag at 3.44–3.46 Å, 4 Nd at 3.99–4.04 Å
Ag ×2 at 0.7499 0.7500 0.4997; neighbours 4 As at 2.74 Å, 4 Ag at 2.84 Å, 4 Nd at 3.44–3.46 Å
As ×2 at 0.2409 0.7500 0.3202; neighbours 4 Ag at 2.74 Å, 4 Nd at 2.99 Å
As ×2 at 0.7955 0.7500 0.9969; neighbours 2 As at 2.59 Å, 4 Nd at 3.06–3.17 Å
Volume 84.1 Å³ per formula unit, formation energy -0.925 eV/atom

Ag2AsO2
Space group P1 (No. 1), 20 atoms in the conventional cell
Cell: a = 6.634 Å, b = 7.632 Å, c = 7.744 Å, α = 71.59 °, β = 65.99 °, γ = 67.89 °
Ag ×1 at 0.1826 0.5029 0.6496; neighbours 2 O at 2.40–2.53 Å, 1 Ag at 2.67 Å
Ag ×1 at 0.5770 0.6116 0.4514; neighbours 2 O at 2.33–2.50 Å, 1 Ag at 2.71 Å
Ag ×1 at 0.5695 0.2501 0.4834; neighbours 2 O at 2.31–2.70 Å, 2 Ag at 2.67–2.71 Å
Ag ×1 at 0.6008 0.1142 0.1711; neighbours 1 O at 2.37 Å
Ag ×1 at 0.5319 0.3614 0.8139; neighbours 2 O at 2.46–2.53 Å
Ag ×1 at 0.1933 0.1144 0.4670; neighbours 2 O at 2.24–2.60 Å, 1 Ag at 2.68 Å
Ag ×1 at 0.2517 0.4494 0.2343; neighbours 2 O at 2.24–2.52 Å, 1 Ag at 2.68 Å
Ag ×1 at 0.1973 0.1789 0.0920; neighbours 2 O at 2.36–2.38 Å
As ×1 at 0.7586 0.5402 0.0508; neighbours 3 O at 1.70–1.86 Å
As ×1 at 0.9103 0.9434 0.8959; neighbours 3 O at 1.70–1.80 Å
As ×1 at 0.4549 0.8723 0.8290; neighbours 3 O at 1.77–1.81 Å
As ×1 at 0.9353 0.8164 0.4393; neighbours 3 O at 1.73–1.87 Å
O ×1 at 0.5150 0.6249 0.9556; neighbours 2 As at 1.81–1.86 Å, 2 Ag at 2.52 Å
O ×1 at 0.8566 0.0897 0.6931; neighbours 1 As at 1.70 Å, 3 Ag at 2.24–2.70 Å
O ×1 at 0.2179 0.8658 0.7833; neighbours 2 As at 1.77–1.80 Å, 1 Ag at 2.60 Å
O ×1 at 0.9242 0.3571 0.9282; neighbours 1 As at 1.70 Å, 2 Ag at 2.38–2.40 Å
O ×1 at 0.8922 0.0484 0.3035; neighbours 1 As at 1.74 Å, 3 Ag at 2.31–2.37 Å
O ×1 at 0.8814 0.7259 0.8748; neighbours 2 As at 1.80 Å, 1 Ag at 2.53 Å
O ×1 at 0.6248 0.8436 0.5891; neighbours 2 As at 1.77–1.87 Å, 1 Ag at 2.50 Å
O ×1 at 0.9246 0.6892 0.2948; neighbours 1 As at 1.73 Å, 2 Ag at 2.24–2.33 Å
Volume 81.4 Å³ per formula unit, formation energy -0.651 eV/atom